# Crystal structure (calculated, machine-learned potential, ±1.2 kcal/mol per atom)

### Gd2ZnAl
Space group Fm-3m (No. 225), 16 atoms in the conventional cell
Cell: a = 7.209 Å
Gd ×8 at 0.7500 0.2500 0.7500; neighbours 4 Zn at 3.12 Å, 4 Al at 3.12 Å, 6 Gd at 3.60 Å
Al ×4 at 0.5000 0.0000 0.0000; neighbours 8 Gd at 3.12 Å
Zn ×4 at 0.5000 0.0000 0.5000; neighbours 8 Gd at 3.12 Å
Volume 93.7 Å³ per formula unit, formation energy -37 kcal/mol

---

# Crystal structure (±0.05 eV per atom)

Al2H2GeO6
Space group C2/c (No. 15), 44 atoms in the conventional cell
Cell: a = 5.307 Å, b = 8.354 Å, c = 8.921 Å, β = 102.46 °
Al ×8 at 0.5771 0.1337 0.4138; neighbours 6 O at 1.85–1.93 Å
Ge ×4 at 0.5000 0.7775 0.2500; neighbours 4 O at 1.75 Å
H ×8 at 0.4344 0.4048 0.4485; neighbours 1 O at 0.96 Å
O ×8 at 0.4301 0.9071 0.0899; neighbours 1 Ge at 1.77 Å, 2 Al at 1.89–1.93 Å
O ×8 at 0.7288 0.1548 0.2381; neighbours 1 Ge at 1.75 Å, 2 Al at 1.89–1.92 Å
O ×8 at 0.5961 0.3496 0.4586; neighbours 1 H at 0.96 Å, 2 Al at 1.85–1.86 Å
Volume 96.5 Å³ per formula unit, formation energy -27.03 eV per formula unit